# Crystal structures (calculated, ±0.03 eV/atom)

Fe7S8
Space group C2/c (No. 15), 60 atoms in the conventional cell
Cell: a = 12.104 Å, b = 6.978 Å, c = 12.757 Å, β = 117.83 °
Fe ×8 at 0.6134 0.8584 0.9836; neighbours 6 S at 2.36–2.64 Å
Fe ×8 at 0.2445 0.3771 0.2467; neighbours 6 S at 2.42–2.49 Å
Fe ×8 at 0.3846 0.3852 0.5002; neighbours 6 S at 2.41–2.53 Å
Fe ×4 at 0.5000 0.6395 0.2500; neighbours 6 S at 2.42–2.51 Å
S ×8 at 0.7338 0.8727 0.8780; neighbours 5 Fe at 2.40–2.47 Å
S ×8 at 0.5203 0.8759 0.1210; neighbours 5 Fe at 2.41–2.49 Å
S ×8 at 0.5277 0.3803 0.1354; neighbours 5 Fe at 2.36–2.45 Å
S ×8 at 0.7677 0.8734 0.6202; neighbours 6 Fe at 2.48–2.64 Å
Volume 238.2 Å³ per formula unit, formation energy -0.469 eV/atom

FeS2
Space group Pa-3 (No. 205), 12 atoms in the conventional cell
Cell: a = 5.390 Å
Fe ×4 at 0.0000 0.5000 0.5000; neighbours 6 S at 2.25 Å
S ×8 at 0.3850 0.1150 0.8850; neighbours 1 S at 2.15 Å, 3 Fe at 2.25 Å
Volume 39.2 Å³ per formula unit, formation energy -0.580 eV/atom

Fe7S8
Space group P3_121 (No. 152), 45 atoms in the conventional cell
Cell: a = 6.982 Å, c = 16.926 Å
Fe ×6 at 0.4805 0.4842 0.6559; neighbours 6 S at 2.36–2.64 Å
Fe ×3 at 0.0152 0.0000 0.8333; neighbours 6 S at 2.42–2.51 Å
Fe ×6 at 0.4996 0.9918 0.5020; neighbours 6 S at 2.43–2.49 Å
Fe ×3 at 0.0000 0.4777 0.6667; neighbours 6 S at 2.42–2.52 Å
Fe ×3 at 0.0000 0.0165 0.6667; neighbours 6 S at 2.42–2.53 Å
S ×6 at 0.1697 0.8335 0.9190; neighbours 5 Fe at 2.41–2.47 Å
S ×6 at 0.3367 0.1718 0.0802; neighbours 6 Fe at 2.48–2.64 Å
S ×6 at 0.3338 0.6577 0.7478; neighbours 5 Fe at 2.41–2.49 Å
S ×6 at 0.6730 0.8320 0.9099; neighbours 5 Fe at 2.36–2.45 Å
Volume 238.2 Å³ per formula unit, formation energy -0.469 eV/atom

Fe7S12
Space group Pc (No. 7), 76 atoms in the conventional cell
Cell: a = 5.437 Å, b = 5.423 Å, c = 37.189 Å, β = 94.99 °
Fe ×2 at 0.0694 0.7252 0.0029; neighbours 6 S at 2.23–2.57 Å
Fe ×2 at 0.0435 0.7904 0.4314; neighbours 5 S at 2.24–2.31 Å
Fe ×2 at 0.0072 0.7522 0.8554; neighbours 5 S at 2.20–2.30 Å
Fe ×2 at 0.5689 0.2243 0.0033; neighbours 6 S at 2.22–2.27 Å
Fe ×2 at 0.4482 0.2431 0.2873; neighbours 5 S at 2.21–2.33 Å
Fe ×2 at 0.4483 0.7293 0.2141; neighbours 6 S at 2.23–2.25 Å
Fe ×2 at 0.4240 0.2253 0.1421; neighbours 5 S at 2.13–2.23 Å
Fe ×2 at 0.5971 0.7244 0.0744; neighbours 5 S at 2.13–2.24 Å, 1 Fe at 2.66 Å
Fe ×2 at 0.5158 0.2677 0.4318; neighbours 5 S at 2.21–2.34 Å
Fe ×2 at 0.5079 0.7538 0.3589; neighbours 6 S at 2.23–2.27 Å
Fe ×2 at 0.0978 0.2248 0.0820; neighbours 5 S at 2.27–2.53 Å
Fe ×2 at 0.9263 0.7226 0.1318; neighbours 5 S at 2.28–2.68 Å, 1 Fe at 2.66 Å
Fe ×2 at 0.9514 0.2216 0.2068; neighbours 5 S at 2.23–2.47 Å
Fe ×2 at 0.9817 0.7707 0.2866; neighbours 5 S at 2.21–2.31 Å
S ×2 at 0.8201 0.6083 0.1988; neighbours 1 S at 2.12 Å, 3 Fe at 2.23–2.68 Å
S ×2 at 0.8829 0.6372 0.3426; neighbours 1 S at 2.15 Å, 3 Fe at 2.26–2.31 Å
S ×2 at 0.9465 0.6624 0.4877; neighbours 1 S at 2.13 Å, 3 Fe at 2.26–2.31 Å
S ×2 at 0.6964 0.1071 0.0590; neighbours 1 S at 2.14 Å, 3 Fe at 2.22–2.36 Å
S ×2 at 0.5524 0.1087 0.1976; neighbours 1 S at 2.18 Å, 3 Fe at 2.21–2.25 Å
S ×2 at 0.6070 0.1344 0.3423; neighbours 1 S at 2.17 Å, 3 Fe at 2.23–2.27 Å
S ×2 at 0.5267 0.1451 0.6264; neighbours 3 Fe at 2.13–2.28 Å, 1 S at 2.14 Å
S ×2 at 0.6708 0.1579 0.4867; neighbours 1 S at 2.14 Å, 3 Fe at 2.22–2.29 Å
S ×2 at 0.5841 0.1436 0.7699; neighbours 1 S at 2.15 Å, 3 Fe at 2.24–2.33 Å
S ×2 at 0.6476 0.1211 0.9144; neighbours 1 S at 2.15 Å, 3 Fe at 2.24–2.34 Å
S ×2 at 0.4957 0.3556 0.0901; neighbours 3 Fe at 2.13–2.27 Å, 1 S at 2.14 Å
S ×2 at 0.3448 0.3497 0.2307; neighbours 1 S at 2.18 Å, 3 Fe at 2.21–2.35 Å
S ×2 at 0.3242 0.3925 0.6576; neighbours 1 S at 2.14 Å, 3 Fe at 2.23–2.37 Å
S ×2 at 0.4608 0.3922 0.5186; neighbours 1 S at 2.14 Å, 3 Fe at 2.23–2.25 Å
S ×2 at 0.4003 0.3732 0.3755; neighbours 1 S at 2.17 Å, 3 Fe at 2.21–2.30 Å
S ×2 at 0.3661 0.3620 0.8036; neighbours 1 S at 2.15 Å, 3 Fe at 2.23–2.28 Å
S ×2 at 0.4292 0.3383 0.9479; neighbours 1 S at 2.15 Å, 3 Fe at 2.22–2.28 Å
S ×2 at 0.9948 0.6380 0.0691; neighbours 4 Fe at 2.24–2.57 Å
S ×2 at 0.1944 0.1027 0.0193; neighbours 1 S at 2.13 Å, 3 Fe at 2.23–2.53 Å
S ×2 at 0.0248 0.1386 0.1435; neighbours 4 Fe at 2.23–2.47 Å
S ×2 at 0.0733 0.8426 0.2288; neighbours 1 S at 2.12 Å, 3 Fe at 2.24–2.29 Å
S ×2 at 0.1333 0.8729 0.3745; neighbours 1 S at 2.15 Å, 3 Fe at 2.24–2.26 Å
S ×2 at 0.1256 0.1886 0.4440; neighbours 3 Fe at 2.25–2.29 Å
S ×2 at 0.0643 0.1619 0.2988; neighbours 3 Fe at 2.20 Å
Volume 273.1 Å³ per formula unit, formation energy -0.335 eV/atom

Fe4S5
Space group P4/n (No. 85), 18 atoms in the conventional cell, origin choice 2
Cell: a = 8.309 Å, c = 5.131 Å
Fe ×8 at 0.1544 0.4594 0.0154; neighbours 4 S at 2.23–2.31 Å, 1 Fe at 2.66 Å
S ×2 at 0.2500 0.2500 0.7640; neighbours 4 Fe at 2.31 Å
S ×8 at 0.0457 0.6394 0.7415; neighbours 3 Fe at 2.23 Å
Volume 177.1 Å³ per formula unit, formation energy -0.433 eV/atom

FeS
Space group P6_3/mmc (No. 194), 4 atoms in the conventional cell
Cell: a = 3.535 Å, c = 5.725 Å
Fe ×2 at 0.0000 0.0000 0.5000; neighbours 6 S at 2.49 Å
S ×2 at 0.6667 0.3333 0.7500; neighbours 6 Fe at 2.49 Å
Volume 31.0 Å³ per formula unit, formation energy -0.465 eV/atom

---

# Crystal structure (±0.7 kcal/mol per atom)

### Fe2S
Space group Cm (No. 8), 42 atoms in the conventional cell
Cell: a = 8.555 Å, b = 3.125 Å, c = 20.577 Å, β = 90.51 °
Fe ×2 at 0.0448 0.5000 0.8376; neighbours 4 S at 2.31–2.71 Å, 3 Fe at 2.45–2.54 Å
Fe ×2 at 0.1995 0.5000 0.9609; neighbours 4 S at 2.48–2.99 Å, 3 Fe at 2.61–2.65 Å
Fe ×2 at 0.4759 0.5000 0.6358; neighbours 4 S at 2.35–2.49 Å, 3 Fe at 2.59–2.61 Å
Fe ×2 at 0.1261 0.0000 0.7469; neighbours 4 S at 2.38–3.02 Å, 6 Fe at 2.44–2.61 Å
Fe ×2 at 0.1765 0.5000 0.5632; neighbours 5 S at 2.36–2.69 Å, 3 Fe at 2.51–2.65 Å
Fe ×2 at 0.4102 0.0000 0.7320; neighbours 3 S at 2.26–2.34 Å, 6 Fe at 2.44–2.59 Å
Fe ×2 at 0.2584 0.0000 0.4654; neighbours 4 S at 2.38–2.96 Å, 6 Fe at 2.40–2.65 Å
Fe ×2 at 0.0474 0.5000 0.4534; neighbours 3 S at 2.26–2.29 Å, 6 Fe at 2.40–2.62 Å
Fe ×2 at 0.3142 0.5000 0.2837; neighbours 5 S at 2.37–2.69 Å, 3 Fe at 2.52–2.63 Å
Fe ×2 at 0.1151 0.0000 0.3555; neighbours 4 S at 2.37–2.48 Å, 3 Fe at 2.56–2.62 Å
Fe ×2 at 0.3948 0.0000 0.1870; neighbours 4 S at 2.36–2.93 Å, 6 Fe at 2.40–2.66 Å
Fe ×2 at 0.1847 0.5000 0.1730; neighbours 3 S at 2.23–2.29 Å, 4 Fe at 2.40–2.52 Å
Fe ×2 at 0.4811 0.5000 0.0108; neighbours 4 S at 2.24–2.27 Å, 4 Fe at 2.61–2.65 Å
Fe ×2 at 0.2535 0.0000 0.0715; neighbours 3 S at 2.35–2.51 Å, 2 Fe at 2.63–2.66 Å
S ×2 at 0.4150 0.0000 0.9353; neighbours 6 Fe at 2.27–2.49 Å
S ×2 at 0.2999 0.5000 0.8025; neighbours 8 Fe at 2.31–3.02 Å
S ×2 at 0.2506 0.0000 0.6437; neighbours 7 Fe at 2.26–2.49 Å
S ×2 at 0.4407 0.5000 0.5213; neighbours 9 Fe at 2.29–2.96 Å
S ×2 at 0.3912 0.0000 0.3642; neighbours 7 Fe at 2.26–2.48 Å
S ×2 at 0.0791 0.0000 0.2412; neighbours 9 Fe at 2.29–2.93 Å
S ×2 at 0.0263 0.5000 0.0866; neighbours 8 Fe at 2.23–2.99 Å
Volume 39.3 Å³ per formula unit, formation energy -6 kcal/mol